Crystal structure (computed, machine-learned potential, ±1.5 kcal/mol per atom)

### AcNb3
Space group Fm-3m (No. 225), 16 atoms in the conventional cell
Cell: a = 6.997 Å
Ac ×4 at 0.5000 0.5000 0.0000; neighbours 14 Nb at 3.03–3.50 Å, 12 Ac at 4.95 Å
Nb ×8 at 0.2500 0.2500 0.2500; neighbours 10 Nb at 3.03–3.50 Å, 4 Ac at 3.03 Å
Nb ×4 at 0.5000 0.0000 0.0000; neighbours 8 Nb at 3.03 Å, 6 Ac at 3.50 Å
Volume 85.6 Å³ per formula unit, formation energy 57 kcal/mol
Same arrangement of atoms: SmTa3, BaRe3